Crystal structures (calculated, from a machine-learned potential, ±0.07 eV per atom)

### CuO
Space group Cccm (No. 66), 8 atoms in the conventional cell
Cell: a = 3.748 Å, b = 4.378 Å, c = 5.158 Å
Cu ×4 at 0.2500 0.2500 0.0000; neighbours 4 O at 1.93 Å
O ×4 at 0.5000 0.0000 0.2500; neighbours 4 Cu at 1.93 Å
Volume 21.2 Å³ per formula unit, formation energy -1.61 eV per formula unit

---

### ThRhSi3
Space group I4mm (No. 107), 10 atoms in the conventional cell
Cell: a = 4.245 Å, c = 9.595 Å
Th ×2 at 0.0000 0.0000 0.9989; neighbours 13 Si at 3.11–3.92 Å, 5 Rh at 3.32–3.35 Å, 4 Th at 4.25 Å
Si ×2 at 0.0000 0.0000 0.5902; neighbours 1 Rh at 2.36 Å, 4 Si at 2.54 Å, 5 Th at 3.13–3.92 Å
Si ×4 at 0.5000 0.0000 0.7362; neighbours 2 Rh at 2.36 Å, 2 Si at 2.54 Å, 4 Th at 3.11–3.30 Å
Rh ×2 at 0.5000 0.5000 0.8447; neighbours 5 Si at 2.36 Å, 5 Th at 3.32–3.35 Å
Volume 86.5 Å³ per formula unit, formation energy -4.10 eV per formula unit

---

### BeLa3CrS7
Space group P6_3 (No. 173), 24 atoms in the conventional cell
Cell: a = 10.074 Å, c = 5.940 Å
La ×6 at 0.2467 0.3901 0.7612; neighbours 8 S at 2.78–3.58 Å
Be ×2 at 0.3333 0.6667 0.3475; neighbours 4 S at 2.08–2.12 Å
Cr ×2 at 0.0000 0.0000 0.9699; neighbours 6 S at 2.42–2.44 Å
S ×6 at 0.1375 0.2179 0.2161; neighbours 2 Cr at 2.42–2.44 Å, 4 La at 3.00–3.58 Å
S ×6 at 0.1097 0.5205 0.4738; neighbours 1 Be at 2.12 Å, 3 La at 2.78–2.94 Å
S ×2 at 0.3333 0.6667 0.9975; neighbours 1 Be at 2.08 Å, 3 La at 2.84 Å
Volume 261.0 Å³ per formula unit, formation energy -23.29 eV per formula unit

---

### SrNi2As2
Space group I4/mmm (No. 139), 10 atoms in the conventional cell
Cell: a = 4.129 Å, c = 10.196 Å
Sr ×2 at 0.5000 0.5000 0.5000; neighbours 10 As at 3.23–3.72 Å, 8 Ni at 3.28 Å, 4 Sr at 4.13 Å
Ni ×4 at 0.0000 0.5000 0.2500; neighbours 4 As at 2.38 Å, 4 Ni at 2.92 Å, 4 Sr at 3.28 Å
As ×4 at 0.5000 0.5000 0.1349; neighbours 4 Ni at 2.38 Å, 1 As at 2.75 Å, 5 Sr at 3.23–3.72 Å
Volume 86.9 Å³ per formula unit, formation energy -3.77 eV per formula unit

---

### Y2Ti2O7
Space group C2/m (No. 12), 176 atoms in the conventional cell
Cell: a = 12.394 Å, b = 7.071 Å, c = 23.701 Å, β = 100.39 °
Y ×8 at 0.0044 0.7456 0.7502; neighbours 8 O at 2.21–2.59 Å
Y ×4 at 0.7564 0.0000 0.7499; neighbours 8 O at 2.17–2.52 Å
Y ×4 at 0.1473 0.0000 0.8753; neighbours 7 O at 2.12–2.50 Å
Y ×4 at 0.7500 0.2500 0.0000; neighbours 8 O at 2.29–2.62 Å
Y ×2 at 0.0000 0.5000 0.0000; neighbours 8 O at 2.13–2.88 Å
Y ×4 at 0.7500 0.7500 0.5000; neighbours 8 O at 2.18–2.47 Å
Y ×4 at 0.8777 0.0000 0.6250; neighbours 8 O at 2.17–2.48 Å
Y ×2 at 0.0000 0.0000 0.5000; neighbours 8 O at 2.19–2.46 Å
Ti ×4 at 0.1351 0.5000 0.8765; neighbours 6 O at 1.86–2.05 Å
Ti ×8 at 0.8822 0.2496 0.8731; neighbours 6 O at 1.87–2.06 Å
Ti ×2 at 0.0000 0.0000 0.0000; neighbours 6 O at 1.95–2.02 Å
Ti ×4 at 0.1223 0.5000 0.3759; neighbours 6 O at 1.93–2.00 Å
Ti ×4 at 0.2494 0.5000 0.2530; neighbours 6 O at 1.92–2.06 Å
Ti ×8 at 0.3729 0.2496 0.3757; neighbours 6 O at 1.93–1.98 Å
Ti ×2 at 0.5000 0.0000 0.5000; neighbours 6 O at 1.94–1.96 Å
O ×4 at 0.1104 0.5000 0.7891; neighbours 1 Ti at 2.04 Å, 3 Y at 2.18–2.27 Å
O ×8 at 0.7287 0.7938 0.8929; neighbours 2 Ti at 1.86–2.06 Å, 2 Y at 2.31–2.52 Å
O ×4 at 0.1131 0.0000 0.7844; neighbours 1 Ti at 2.06 Å, 3 Y at 2.12–2.31 Å
O ×8 at 0.8265 0.7027 0.7915; neighbours 2 Ti at 1.92–1.96 Å, 2 Y at 2.42–2.59 Å
O ×4 at 0.8560 0.5000 0.0375; neighbours 1 Ti at 2.02 Å, 3 Y at 2.13–2.29 Å
O ×4 at 0.8435 0.5000 0.8945; neighbours 2 Ti at 1.93 Å, 2 Y at 2.39–2.88 Å
O ×4 at 0.8752 0.0000 0.8472; neighbours 2 Ti at 1.87 Å, 1 Y at 2.50 Å
O ×8 at 0.9755 0.2830 0.1407; neighbours 2 Ti at 1.87–2.05 Å, 2 Y at 2.50–2.56 Å
O ×8 at 0.9278 0.2108 0.9555; neighbours 2 Ti at 1.95 Å, 2 Y at 2.40–2.62 Å
O ×4 at 0.8611 0.0000 0.0338; neighbours 1 Ti at 2.02 Å, 3 Y at 2.18–2.29 Å
O ×4 at 0.0906 0.0000 0.2821; neighbours 4 Y at 2.17–2.21 Å
O ×8 at 0.2292 0.7036 0.3952; neighbours 2 Ti at 1.95 Å, 2 Y at 2.47 Å
O ×4 at 0.1244 0.5000 0.2918; neighbours 2 Ti at 1.94–2.00 Å, 2 Y at 2.45 Å
O ×8 at 0.3309 0.7093 0.2942; neighbours 2 Ti at 1.93–1.95 Å, 2 Y at 2.47 Å
O ×4 at 0.8445 0.0000 0.5312; neighbours 4 Y at 2.18 Å
O ×4 at 0.4343 0.5000 0.3955; neighbours 2 Ti at 1.95 Å, 2 Y at 2.46 Å
O ×8 at 0.9816 0.7036 0.6449; neighbours 2 Ti at 1.94–1.98 Å, 2 Y at 2.46–2.48 Å
O ×4 at 0.3134 0.0000 0.3568; neighbours 2 Ti at 1.93 Å, 2 Y at 2.48–2.52 Å
O ×8 at 0.4170 0.2047 0.4579; neighbours 2 Ti at 1.94 Å, 2 Y at 2.46–2.47 Å
O ×4 at 0.8785 0.5000 0.5427; neighbours 2 Ti at 1.93–1.96 Å, 2 Y at 2.47 Å
Volume 127.7 Å³ per formula unit, formation energy -40.10 eV per formula unit

---

### LiH2AsOF6
Space group Imma (No. 74), 44 atoms in the conventional cell
Cell: a = 7.365 Å, b = 10.420 Å, c = 6.094 Å
Li ×4 at 0.2500 0.2500 0.2500; neighbours 4 F at 2.02 Å, 2 O at 2.11 Å
As ×4 at 0.0000 0.5000 0.5000; neighbours 6 F at 1.71 Å
H ×8 at 0.0000 0.6764 0.0145; neighbours 1 O at 0.97 Å
O ×4 at 0.0000 0.7500 0.9179; neighbours 2 H at 0.97 Å, 2 Li at 2.11 Å
F ×8 at 0.0000 0.5298 0.2235; neighbours 1 As at 1.71 Å
F ×16 at 0.3346 0.6153 0.9645; neighbours 1 As at 1.72 Å, 1 Li at 2.02 Å
Volume 116.9 Å³ per formula unit, formation energy -24.19 eV per formula unit

---

### HgH3CN3
Space group P2_1/c (No. 14), 32 atoms in the conventional cell
Cell: a = 8.955 Å, b = 6.864 Å, c = 6.874 Å, β = 109.54 °
Hg ×4 at 0.3197 0.3832 0.2731; neighbours 1 C at 2.06 Å, 1 N at 2.11 Å
H ×4 at 0.0915 0.3943 0.4330; neighbours 1 C at 1.09 Å
H ×4 at 0.1413 0.6354 0.3814; neighbours 1 C at 1.09 Å
H ×4 at 0.0210 0.4862 0.1770; neighbours 1 C at 1.09 Å
C ×4 at 0.1195 0.4874 0.3219; neighbours 3 H at 1.09 Å, 1 Hg at 2.06 Å
N ×4 at 0.6119 0.3621 0.1869; neighbours 2 N at 1.15–1.21 Å
N ×4 at 0.7099 0.4533 0.1580; neighbours 1 N at 1.15 Å
N ×4 at 0.5143 0.2541 0.2158; neighbours 1 N at 1.21 Å, 1 Hg at 2.11 Å
Volume 99.5 Å³ per formula unit, formation energy 2.70 eV per formula unit

---

### MgTm2Al
Space group Fm-3m (No. 225), 16 atoms in the conventional cell
Cell: a = 7.208 Å
Tm ×8 at 0.7500 0.7500 0.7500; neighbours 4 Mg at 3.12 Å, 4 Al at 3.12 Å, 6 Tm at 3.60 Å
Mg ×4 at 0.0000 0.0000 0.0000; neighbours 8 Tm at 3.12 Å
Al ×4 at 0.0000 0.5000 0.0000; neighbours 8 Tm at 3.12 Å
Volume 93.6 Å³ per formula unit, formation energy -1.19 eV per formula unit